Relaxed crystal structures (calculated, ±0.05 eV/atom)

MoC
Space group F-43m (No. 216), 8 atoms in the conventional cell
Cell: a = 4.663 Å
Mo ×4; neighbours 4 C at 2.02 Å, 12 Mo at 3.30 Å
C ×4; neighbours 4 Mo at 2.02 Å
Volume 25.3 Å³ per formula unit, formation energy 0.553 eV/atom
Same arrangement of atoms: TcB, YC, TaC, WC

La6Ga11TaO28
Space group C2 (No. 5), 92 atoms in the conventional cell
Cell: a = 17.514 Å, b = 8.213 Å, c = 10.210 Å, β = 125.65 °
La ×4; neighbours 8 O at 2.38–2.85 Å
La ×4; neighbours 8 O at 2.42–2.94 Å
La ×2; neighbours 8 O at 2.37–2.84 Å
La ×2; neighbours 8 O at 2.43–2.90 Å
Ta ×2; neighbours 6 O at 1.98 Å
Ga ×4; neighbours 4 O at 1.82–1.88 Å
Ga ×4; neighbours 4 O at 1.82–1.88 Å
Ga ×4; neighbours 4 O at 1.81–1.89 Å
Ga ×4; neighbours 4 O at 1.80–1.84 Å
Ga ×4; neighbours 4 O at 1.80–1.85 Å
Ga ×2; neighbours 6 O at 2.00 Å
O ×4; neighbours 2 Ga at 1.84–1.88 Å, 2 La at 2.49–2.88 Å
O ×4; neighbours 2 Ga at 1.85 Å, 2 La at 2.43–2.85 Å
O ×4; neighbours 2 Ga at 1.84 Å, 2 La at 2.42–2.84 Å
O ×4; neighbours 2 Ga at 1.84–1.88 Å, 2 La at 2.49–2.90 Å
O ×4; neighbours 2 Ga at 1.84 Å, 2 La at 2.48–2.80 Å
O ×4; neighbours 2 Ga at 1.84–1.89 Å, 2 La at 2.43–2.94 Å
O ×4; neighbours 1 Ga at 1.80 Å, 3 La at 2.60–2.67 Å
O ×4; neighbours 1 Ga at 1.80 Å, 3 La at 2.57–2.65 Å
O ×4; neighbours 2 Ga at 1.82–2.01 Å, 1 La at 2.40 Å
O ×4; neighbours 1 Ga at 1.87 Å, 1 Ta at 1.98 Å, 1 La at 2.42 Å
O ×4; neighbours 1 Ga at 1.87 Å, 1 Ta at 1.98 Å, 1 La at 2.45 Å
O ×4; neighbours 2 Ga at 1.82–2.01 Å, 1 La at 2.37 Å
O ×4; neighbours 1 Ga at 1.87 Å, 1 Ta at 1.98 Å, 1 La at 2.43 Å
O ×4; neighbours 2 Ga at 1.81–2.00 Å, 1 La at 2.38 Å
Volume 596.8 Å³ per formula unit, formation energy -2.878 eV/atom

Eu3O4
Space group Pnma (No. 62), 28 atoms in the conventional cell
Cell: a = 10.022 Å, b = 3.474 Å, c = 12.010 Å
Eu ×4; neighbours 6 O at 2.23–2.42 Å
Eu ×4; neighbours 7 O at 2.28–3.18 Å
Eu ×4; neighbours 8 O at 2.61–2.97 Å
O ×4; neighbours 5 Eu at 2.27–2.69 Å
O ×4; neighbours 6 Eu at 2.38–3.18 Å
O ×4; neighbours 5 Eu at 2.23–2.97 Å
O ×4; neighbours 5 Eu at 2.30–2.61 Å
Volume 104.5 Å³ per formula unit, formation energy -3.347 eV/atom

Sr2CdIn
Space group Fm-3m (No. 225), 16 atoms in the conventional cell
Cell: a = 8.043 Å
Sr ×8; neighbours 4 Cd at 3.48 Å, 4 In at 3.48 Å, 6 Sr at 4.02 Å
Cd ×4; neighbours 8 Sr at 3.48 Å
In ×4; neighbours 8 Sr at 3.48 Å
Volume 130.1 Å³ per formula unit, formation energy -0.398 eV/atom
Same arrangement of atoms: Gd2RhZn, LiHo2Ru, Pm2AgSn, Ca2AuSb

Mo2B5
Space group R3m (No. 160), 21 atoms in the conventional cell
Cell: a = 3.001 Å, c = 23.343 Å
B ×3; neighbours 3 B at 1.73 Å, 6 Mo at 2.32–2.37 Å
B ×3; neighbours 3 B at 1.73 Å, 6 Mo at 2.33–2.36 Å
B ×3; neighbours 4 B at 1.61–1.88 Å, 3 Mo at 2.31 Å
B ×3; neighbours 4 B at 1.61–1.94 Å, 3 Mo at 2.28 Å
B ×3; neighbours 6 B at 1.88–1.94 Å, 4 Mo at 2.37–2.84 Å
Mo ×3; neighbours 10 B at 2.28–2.37 Å, 7 Mo at 3.00–3.16 Å
Mo ×3; neighbours 12 B at 2.31–2.84 Å, 7 Mo at 3.00–3.16 Å
Volume 60.7 Å³ per formula unit, formation energy -0.182 eV/atom
Same arrangement of atoms: W2B5

LiCa3RuO6
Space group R-3c (No. 167), 66 atoms in the conventional cell
Cell: a = 9.186 Å, c = 10.679 Å
Li ×6; neighbours 6 O at 2.20 Å
Ca ×18; neighbours 8 O at 2.32–2.69 Å
Ru ×6; neighbours 6 O at 1.94 Å
O ×36; neighbours 1 Ru at 1.94 Å, 1 Li at 2.20 Å, 4 Ca at 2.32–2.69 Å
Volume 130.1 Å³ per formula unit, formation energy -2.489 eV/atom
Same arrangement of atoms: LiSr3RuO6, Sr3NiPbO6, Rb3KCdCl6, Sr3ZnPtO6

K3AsBr6
Space group Fm-3m (No. 225), 40 atoms in the conventional cell
Cell: a = 11.231 Å
K ×8; neighbours 12 Br at 3.98 Å
K ×4; neighbours 6 Br at 3.01 Å
As ×4; neighbours 6 Br at 2.60 Å
Br ×24; neighbours 1 As at 2.60 Å, 5 K at 3.01–3.98 Å
Volume 354.1 Å³ per formula unit, formation energy -1.273 eV/atom
Same arrangement of atoms: K3AsCl6, Rb3SbF6, Ba3UO6, Rb3LaBr6

SmH16C6P2NO13
Space group P2_1/c (No. 14), 156 atoms in the conventional cell
Cell: a = 12.689 Å, b = 8.887 Å, c = 14.360 Å, β = 113.42 °
Sm ×4; neighbours 8 O at 2.32–2.47 Å
P ×4; neighbours 3 O at 1.49–1.59 Å, 1 C at 1.82 Å
P ×4; neighbours 3 O at 1.50–1.57 Å, 1 C at 1.82 Å
H ×4; neighbours 1 O at 1.01 Å
H ×4; neighbours 1 O at 0.98 Å
H ×4; neighbours 1 O at 0.99 Å
H ×4; neighbours 1 O at 0.97 Å
H ×4; neighbours 1 O at 0.97 Å
H ×4; neighbours 1 O at 0.98 Å
H ×4; neighbours 1 N at 1.03 Å
H ×4; neighbours 1 C at 1.09 Å
H ×4; neighbours 1 C at 1.09 Å
H ×4; neighbours 1 C at 1.09 Å
H ×4; neighbours 1 C at 1.09 Å
H ×4; neighbours 1 C at 1.09 Å
H ×4; neighbours 1 C at 1.09 Å
H ×4; neighbours 1 C at 1.09 Å
H ×4; neighbours 1 C at 1.09 Å
H ×4; neighbours 1 O at 0.96 Å
C ×4; neighbours 2 H at 1.09 Å, 1 N at 1.50 Å, 1 P at 1.82 Å
C ×4; neighbours 2 H at 1.09 Å, 1 N at 1.50 Å, 1 P at 1.82 Å
C ×4; neighbours 2 H at 1.09 Å, 1 N at 1.50 Å, 1 C at 1.51 Å
C ×4; neighbours 2 H at 1.09 Å, 1 O at 1.45 Å, 1 C at 1.51 Å
C ×4; neighbours 2 O at 1.25 Å, 1 C at 1.54 Å
C ×4; neighbours 2 O at 1.25 Å, 1 C at 1.55 Å
N ×4; neighbours 1 H at 1.03 Å, 3 C at 1.50 Å
O ×4; neighbours 1 P at 1.49 Å, 1 Sm at 2.35 Å
O ×4; neighbours 1 P at 1.49 Å, 1 Sm at 2.34 Å
O ×4; neighbours 1 C at 1.45 Å, 1 P at 1.59 Å
O ×4; neighbours 1 P at 1.50 Å, 1 Sm at 2.32 Å
O ×4; neighbours 1 H at 1.01 Å, 1 P at 1.57 Å
O ×4; neighbours 1 P at 1.50 Å
O ×4; neighbours 1 C at 1.25 Å, 1 Sm at 2.47 Å
O ×4; neighbours 1 C at 1.25 Å, 1 Sm at 2.47 Å
O ×4; neighbours 1 C at 1.25 Å, 1 Sm at 2.44 Å
O ×4; neighbours 1 C at 1.25 Å, 1 Sm at 2.45 Å
O ×4; neighbours 2 H at 0.98 Å, 1 Sm at 2.44 Å
O ×4; neighbours 2 H at 0.97 Å
O ×4; neighbours 2 H at 0.96–0.98 Å
Volume 371.5 Å³ per formula unit, formation energy -1.196 eV/atom